## Crystal structures (calculated, machine-learned potential, ±0.05 eV per atom)

Li3V4O7F5
Space group P1 (No. 1), 19 atoms in the conventional cell
Cell: a = 4.947 Å, b = 5.264 Å, c = 8.746 Å, α = 73.56 °, β = 89.16 °, γ = 62.46 °
Li ×1 at 0.2047 0.6082 0.3991; neighbours 3 F at 1.94–2.08 Å, 3 O at 1.98–2.22 Å
Li ×1 at 0.4440 0.1275 0.1459; neighbours 4 O at 1.93–2.24 Å, 2 F at 2.16–2.23 Å
Li ×1 at 0.5586 0.8648 0.8633; neighbours 2 F at 1.89–2.29 Å, 4 O at 2.00–2.34 Å
V ×1 at 0.2015 0.5045 0.7431; neighbours 4 O at 1.69–2.01 Å, 2 F at 2.01–2.10 Å
V ×1 at 0.4733 0.9823 0.5179; neighbours 4 O at 1.67–2.01 Å, 2 F at 2.06–2.08 Å
V ×1 at 0.7992 0.4713 0.2383; neighbours 3 O at 1.69–1.89 Å, 3 F at 1.97–2.12 Å
V ×1 at 0.9804 0.0245 0.0012; neighbours 3 O at 1.78–1.85 Å, 3 F at 1.91–2.09 Å
O ×1 at 0.1750 0.2639 0.3175; neighbours 2 V at 1.69–2.01 Å, 2 Li at 2.05–2.19 Å
O ×1 at 0.2014 0.2120 0.9339; neighbours 2 V at 1.78–1.92 Å, 2 Li at 2.04–2.11 Å
O ×1 at 0.2730 0.2477 0.6251; neighbours 2 V at 1.80–1.83 Å, 2 Li at 2.22–2.34 Å
O ×1 at 0.3291 0.7427 0.5627; neighbours 2 V at 1.67–2.01 Å, 1 Li at 1.98 Å
O ×1 at 0.7412 0.2719 0.1179; neighbours 2 V at 1.79–1.85 Å, 1 Li at 1.93 Å
O ×1 at 0.8210 0.7689 0.0644; neighbours 2 V at 1.81–1.89 Å, 2 Li at 2.00–2.24 Å
O ×1 at 0.8223 0.7486 0.6909; neighbours 2 V at 1.69–1.96 Å, 1 Li at 2.02 Å
F ×1 at 0.2608 0.7315 0.8778; neighbours 1 Li at 1.89 Å, 2 V at 2.01–2.09 Å
F ×1 at 0.3192 0.7722 0.1963; neighbours 2 Li at 1.94–2.16 Å, 2 V at 2.06–2.12 Å
F ×1 at 0.6778 0.2502 0.8152; neighbours 2 V at 1.91–2.10 Å, 1 Li at 2.29 Å
F ×1 at 0.6555 0.2693 0.4198; neighbours 2 V at 1.97–2.08 Å, 1 Li at 2.08 Å
F ×1 at 0.7524 0.7708 0.3670; neighbours 2 Li at 1.98–2.23 Å, 2 V at 2.06–2.11 Å
Volume 191.9 Å³ per formula unit, formation energy -51.20 eV per formula unit

---

PrAuAl
Space group Pnma (No. 62), 12 atoms in the conventional cell
Cell: a = 7.474 Å, b = 4.552 Å, c = 7.657 Å
Pr ×4 at 0.0097 0.7500 0.3074; neighbours 6 Au at 3.08–3.45 Å, 6 Al at 3.17–3.41 Å, 6 Pr at 3.73–4.55 Å
Al ×4 at 0.1712 0.7500 0.9192; neighbours 4 Au at 2.65–2.78 Å, 6 Pr at 3.17–3.41 Å
Au ×4 at 0.2991 0.7500 0.5936; neighbours 4 Al at 2.65–2.78 Å, 6 Pr at 3.08–3.45 Å
Volume 65.1 Å³ per formula unit, formation energy -2.34 eV per formula unit

---

HgPbF6
Space group R-3 (No. 148), 24 atoms in the conventional cell
Cell: a = 5.235 Å, c = 15.628 Å
Hg ×3 at 0.0000 0.0000 0.5000; neighbours 6 F at 2.28 Å
Pb ×3 at 0.3333 0.6667 0.6667; neighbours 6 F at 2.05 Å
F ×18 at 0.3519 0.0170 0.4108; neighbours 1 Pb at 2.05 Å, 1 Hg at 2.28 Å
Volume 123.6 Å³ per formula unit, formation energy -14.14 eV per formula unit

---

KFeH4P4O12
Space group P2_1/c (No. 14), 44 atoms in the conventional cell
Cell: a = 4.914 Å, b = 6.785 Å, c = 17.199 Å, β = 99.99 °
K ×2 at 0.5000 0.5000 0.5000; neighbours 12 O at 2.66–3.13 Å
Fe ×2 at 0.5000 0.5000 0.0000; neighbours 6 O at 1.97–2.02 Å
P ×4 at 0.9352 0.2866 0.9084; neighbours 1 H at 1.38 Å, 3 O at 1.50–1.63 Å
P ×4 at 0.4363 0.2214 0.1642; neighbours 1 H at 1.39 Å, 3 O at 1.47–1.67 Å
H ×4 at 0.7956 0.3677 0.8391; neighbours 1 P at 1.38 Å
H ×4 at 0.2156 0.2805 0.1997; neighbours 1 P at 1.39 Å
O ×4 at 0.2379 0.3334 0.9230; neighbours 1 P at 1.50 Å, 1 Fe at 2.02 Å, 1 K at 2.82 Å
O ×4 at 0.7903 0.3191 0.9778; neighbours 1 P at 1.51 Å, 1 Fe at 1.97 Å, 1 K at 2.66 Å
O ×4 at 0.9261 0.0501 0.8901; neighbours 1 O at 1.48 Å, 1 P at 1.63 Å, 2 K at 3.07–3.13 Å
O ×4 at 0.4064 0.3224 0.0844; neighbours 1 P at 1.52 Å, 1 Fe at 2.00 Å, 1 K at 2.71 Å
O ×4 at 0.7092 0.2132 0.2145; neighbours 1 P at 1.47 Å
O ×4 at 0.3664 0.9837 0.1464; neighbours 1 O at 1.48 Å, 1 P at 1.67 Å, 1 K at 2.71 Å
Volume 282.4 Å³ per formula unit, formation energy -32.97 eV per formula unit

---

NdS2
Space group P4/nmm (No. 129), 6 atoms in the conventional cell, origin choice 2
Cell: a = 3.929 Å, c = 8.040 Å
Nd ×2 at 0.2500 0.2500 0.7250; neighbours 9 S at 2.87–2.96 Å
S ×2 at 0.2500 0.2500 0.3655; neighbours 5 Nd at 2.87–2.89 Å
S ×2 at 0.7500 0.2500 0.0000; neighbours 4 Nd at 2.96 Å
Volume 62.1 Å³ per formula unit, formation energy -5.94 eV per formula unit

---

MgTiSi4O10
Space group Ccce (No. 68), 128 atoms in the conventional cell, origin choice 2
Cell: a = 10.101 Å, b = 10.376 Å, c = 14.654 Å
Mg ×8 at 0.0000 0.2500 0.9904; neighbours 6 O at 2.06–2.47 Å
Ti ×8 at 0.2500 0.0000 0.0655; neighbours 4 O at 2.03–2.16 Å
Si ×16 at 0.4547 0.4473 0.1460; neighbours 4 O at 1.59–1.63 Å
Si ×16 at 0.1988 0.2897 0.1453; neighbours 4 O at 1.60–1.63 Å
O ×16 at 0.5694 0.4143 0.0747; neighbours 1 Si at 1.60 Å, 1 Ti at 2.03 Å, 1 Mg at 2.08 Å
O ×16 at 0.1509 0.1844 0.0728; neighbours 1 Si at 1.60 Å, 1 Mg at 2.06 Å, 1 Ti at 2.16 Å
O ×16 at 0.1213 0.9216 0.8795; neighbours 2 Si at 1.61 Å
O ×16 at 0.3551 0.3250 0.1343; neighbours 2 Si at 1.63 Å, 1 Mg at 2.47 Å
O ×8 at 0.0000 0.4576 0.7500; neighbours 2 Si at 1.59 Å
O ×8 at 0.3291 0.2500 0.7500; neighbours 2 Si at 1.61 Å
Volume 192.0 Å³ per formula unit, formation energy -48.39 eV per formula unit

* * *

## Crystal structure (±0.7 kcal/mol per atom)

SrSmEuNbO6
Space group P-1 (No. 2), 20 atoms in the conventional cell
Cell: a = 5.808 Å, b = 5.935 Å, c = 8.270 Å, α = 90.00 °, β = 90.29 °, γ = 90.00 °
Sr ×2 at 0.4894 0.4567 0.2489; neighbours 8 O at 2.49–2.96 Å
Sm ×1 at 0.5000 0.0000 0.0000; neighbours 6 O at 2.29–2.30 Å
Sm ×1 at 0.0000 0.5000 0.5000; neighbours 6 O at 2.29 Å
Eu ×2 at 0.0117 0.9566 0.2508; neighbours 8 O at 2.48–2.96 Å
Nb ×1 at 0.0000 0.5000 0.0000; neighbours 6 O at 1.99–2.00 Å
Nb ×1 at 0.5000 0.0000 0.5000; neighbours 6 O at 1.99 Å
O ×2 at 0.8136 0.7749 0.9472; neighbours 1 Nb at 2.00 Å, 1 Sm at 2.30 Å, 2 Eu at 2.50–2.96 Å, 1 Sr at 2.75 Å
O ×2 at 0.6866 0.2744 0.5522; neighbours 1 Nb at 2.00 Å, 1 Sm at 2.30 Å, 2 Sr at 2.51–2.96 Å, 1 Eu at 2.75 Å
O ×2 at 0.7245 0.3103 0.9553; neighbours 1 Nb at 1.99 Å, 1 Sm at 2.29 Å, 2 Sr at 2.51–2.92 Å, 1 Eu at 2.79 Å
O ×2 at 0.7743 0.8093 0.5466; neighbours 1 Nb at 1.99 Å, 1 Sm at 2.29 Å, 2 Eu at 2.50–2.95 Å, 1 Sr at 2.78 Å
O ×2 at 0.5927 0.0313 0.2691; neighbours 1 Nb at 1.99 Å, 1 Sm at 2.29 Å, 1 Eu at 2.48 Å, 1 Sr at 2.60 Å
O ×2 at 0.9095 0.5330 0.2310; neighbours 1 Nb at 1.99 Å, 1 Sm at 2.29 Å, 1 Sr at 2.49 Å, 1 Eu at 2.59 Å
Volume 142.5 Å³ per formula unit, formation energy -775 kcal/mol